## Mixtures of solids and their lowest-energy products at 0 K (computed)

EuCl3 + 3 K -> Eu + 3 KCl   -382 ± 13 kJ/mol
3 V2O5 + 2 Rh -> Rh2O3 + 6 VO2   -37 ± 40 kJ/mol
Sm2S3 + ThS2: no products of lower energy found
PmCl3 + 3 Na -> Pm + 3 NaCl   -268 ± 13 kJ/mol

* * *

DyN + Tb: no products of lower energy found
ErI3 + La → Er + LaI3   -92 ± 10 kJ/mol

* * *

GaF3 + PrF3: no products of lower energy found
KF + WF6: no products of lower energy found
H2Se + Eu ⟶ H2 + EuSe   −457 ± 20 kJ/mol
Ta2O5 + Lu2O3 ⟶ 2 LuTaO4   −147 ± 19 kJ/mol
YN + Tm ⟶ Y + TmN   −7 ± 20 kJ/mol
DyF3 + 3 Li ⟶ Dy + 3 LiF   −160 ± 13 kJ/mol
CdSe + RuSe2: no products of lower energy found
MgO + Pb: no products of lower energy found